## Crystal structures (computed, ±0.05 eV per atom)

### LiLa2In
Space group Imm2 (No. 44), 8 atoms in the conventional cell
Cell: a = 3.872 Å, b = 5.353 Å, c = 10.914 Å
Li ×2 at 0.5000 0.5000 0.9090; neighbours 2 In at 2.75 Å, 8 La at 3.34–3.69 Å
La ×2 at 0.0000 0.0000 0.8619; neighbours 4 Li at 3.34 Å, 4 In at 3.56–3.64 Å, 6 La at 3.60–3.87 Å
La ×2 at 0.5000 0.0000 0.1414; neighbours 4 In at 3.35 Å, 4 Li at 3.50–3.69 Å, 6 La at 3.60–3.87 Å
In ×2 at 0.0000 0.5000 0.0880; neighbours 2 Li at 2.75 Å, 8 La at 3.35–3.64 Å
Volume 113.1 Å³ per formula unit, formation energy -1.12 eV per formula unit

### LiLaIn2
Space group Fm-3m (No. 225), 16 atoms in the conventional cell
Cell: a = 7.428 Å
Li ×4 at 0.5000 0.0000 0.0000; neighbours 8 In at 3.22 Å, 6 La at 3.71 Å
La ×4 at 0.0000 0.0000 0.0000; neighbours 8 In at 3.22 Å, 6 Li at 3.71 Å
In ×8 at 0.2500 0.2500 0.7500; neighbours 4 La at 3.22 Å, 4 Li at 3.22 Å
Volume 102.5 Å³ per formula unit, formation energy -1.75 eV per formula unit

### LaMnIn
Space group P-6m2 (No. 187), 3 atoms in the conventional cell
Cell: a = 4.898 Å, c = 3.791 Å
La ×1 at 0.3333 0.6667 0.5000; neighbours 6 Mn at 3.40 Å, 6 In at 3.40 Å, 8 La at 3.79–4.90 Å
Mn ×1 at 0.0000 0.0000 0.0000; neighbours 3 In at 2.83 Å, 6 La at 3.40 Å
In ×1 at 0.6667 0.3333 0.0000; neighbours 3 Mn at 2.83 Å, 6 La at 3.40 Å
Volume 78.8 Å³ per formula unit, formation energy -0.95 eV per formula unit

### NaLaInNbO6
Space group F-43m (No. 216), 40 atoms in the conventional cell
Cell: a = 8.068 Å
Na ×4 at 0.7500 0.7500 0.7500; neighbours 12 O at 2.85 Å
La ×4 at 0.7500 0.7500 0.2500; neighbours 12 O at 2.85 Å
Nb ×4 at 0.0000 0.0000 0.0000; neighbours 6 O at 1.95 Å
In ×4 at 0.0000 0.5000 0.0000; neighbours 6 O at 2.08 Å
O ×24 at 0.7582 0.0000 0.0000; neighbours 1 Nb at 1.95 Å, 1 In at 2.08 Å, 2 Na at 2.85 Å, 2 La at 2.85 Å
Volume 131.3 Å³ per formula unit, formation energy -26.81 eV per formula unit

### Na3LaInP3O12
Space group P1 (No. 1), 120 atoms in the conventional cell
Cell: a = 9.031 Å, b = 9.144 Å, c = 22.048 Å, α = 89.93 °, β = 89.75 °, γ = 60.50 °
Na: neighbours 5 to 8 O at 2.19–3.05 Å
La: neighbours 7 to 8 O at 2.22–3.29 Å
In: neighbours 6 O at 2.04–2.24 Å
P: neighbours 4 O at 1.51–1.58 Å
O: neighbours 1 P at 1.51–1.58 Å, 0 to 2 La at 2.22–3.29 Å, 0 to 3 Na at 2.19–3.05 Å, 0 to 1 In at 2.04–2.24 Å
Volume 264.1 Å³ per formula unit, formation energy -54.33 eV per formula unit

### Na3LaInP3O12
Space group P1 (No. 1), 80 atoms in the conventional cell
Cell: a = 9.025 Å, b = 9.179 Å, c = 12.788 Å, α = 89.65 °, β = 89.57 °, γ = 89.97 °
Na: neighbours 5 to 9 O at 2.20–3.01 Å
La: neighbours 8 O at 2.22–3.06 Å
In: neighbours 6 O at 2.04–2.26 Å
P: neighbours 4 O at 1.50–1.58 Å
O: neighbours 1 P at 1.50–1.58 Å, 0 to 3 Na at 2.20–3.01 Å, 0 to 2 La at 2.22–3.06 Å, 0 to 1 In at 2.04–2.26 Å
Volume 264.8 Å³ per formula unit, formation energy -54.22 eV per formula unit

## Crystal structures (±0.03 eV/atom)

Na5La2In2P5SO24
Space group P1 (No. 1), 117 atoms in the conventional cell
Cell: a = 8.938 Å, b = 8.943 Å, c = 22.558 Å, α = 89.84 °, β = 89.60 °, γ = 61.61 °
Na: neighbours 5 to 9 O at 2.21–3.04 Å
La: neighbours 7 to 8 O at 2.28–3.11 Å
In: neighbours 6 O at 2.05–2.44 Å
P: neighbours 4 O at 1.51–1.58 Å
S: neighbours 4 O at 1.45–1.52 Å
O: neighbours 0 to 1 S at 1.45–1.52 Å, 0 to 1 In at 2.05–2.44 Å, 0 to 1 P at 1.51–1.58 Å, 0 to 3 Na at 2.21–3.04 Å, 0 to 2 La at 2.28–3.11 Å
Volume 528.8 Å³ per formula unit, formation energy -2.611 eV/atom

---

NaLa2In2PS5O24
Space group P1 (No. 1), 105 atoms in the conventional cell
Cell: a = 8.273 Å, b = 8.364 Å, c = 24.562 Å, α = 89.69 °, β = 89.45 °, γ = 60.47 °
Na: neighbours 4 to 8 O at 2.26–2.94 Å
La: neighbours 7 to 9 O at 2.25–2.96 Å
In: neighbours 6 O at 2.02–2.19 Å
P: neighbours 4 O at 1.51–1.57 Å
S: neighbours 4 O at 1.45–1.50 Å
O: neighbours 0 to 1 S at 1.45–1.50 Å, 0 to 1 In at 2.02–2.19 Å, 0 to 1 Na at 2.26–2.94 Å, 0 to 1 P at 1.51–1.57 Å, 0 to 2 La at 2.25–2.96 Å
Volume 492.9 Å³ per formula unit, formation energy -2.178 eV/atom

---

Na3La2In2P3S3O24
Space group P1 (No. 1), 111 atoms in the conventional cell
Cell: a = 8.847 Å, b = 8.874 Å, c = 22.631 Å, α = 90.32 °, β = 90.05 °, γ = 119.68 °
Na: neighbours 6 to 8 O at 2.20–2.98 Å
La: neighbours 7 to 8 O at 2.28–3.00 Å
In: neighbours 6 O at 2.02–2.33 Å
P: neighbours 4 O at 1.50–1.58 Å
S: neighbours 4 O at 1.44–1.50 Å
O: neighbours 0 to 1 P at 1.50–1.58 Å, 0 to 1 In at 2.02–2.33 Å, 0 to 2 Na at 2.20–2.98 Å, 0 to 1 S at 1.44–1.50 Å, 0 to 2 La at 2.28–3.00 Å
Volume 514.5 Å³ per formula unit, formation energy -2.419 eV/atom